Crystal structure (calculated, machine-learned potential, ±0.03 eV per atom)

SnNb6S8
Space group P-3 (No. 147), 15 atoms in the conventional cell
Cell: a = 9.549 Å, c = 3.352 Å
Nb ×6 at 0.4865 0.3744 0.7493; neighbours 6 S at 2.46–2.63 Å, 2 Nb at 2.83 Å
Sn ×1 at 0.0000 0.0000 0.5000; neighbours 6 S at 3.13 Å
S ×2 at 0.3333 0.6667 0.7510; neighbours 6 Nb at 2.57 Å
S ×6 at 0.3400 0.0567 0.7511; neighbours 4 Nb at 2.46–2.63 Å, 1 Sn at 3.13 Å
Volume 264.7 Å³ per formula unit, formation energy -17.56 eV per formula unit

* * *

CdIn4As4S
Space group R3m (No. 160), 30 atoms in the conventional cell
Cell: a = 4.253 Å, c = 51.999 Å
Cd ×3 at 0.0000 0.0000 0.0006; neighbours 1 As at 2.58 Å, 3 S at 2.61 Å
In ×3 at 0.3333 0.6667 0.2675; neighbours 4 As at 2.60–2.63 Å
In ×3 at 0.0000 0.0000 0.2001; neighbours 4 As at 2.60–2.63 Å
In ×3 at 0.6667 0.3333 0.1327; neighbours 4 As at 2.61–2.63 Å
In ×3 at 0.3333 0.6667 0.0656; neighbours 1 S at 2.49 Å, 3 As at 2.60 Å
As ×3 at 0.6667 0.3333 0.2842; neighbours 1 Cd at 2.58 Å, 3 In at 2.60 Å
As ×3 at 0.3333 0.6667 0.2169; neighbours 4 In at 2.60–2.63 Å
As ×3 at 0.0000 0.0000 0.1495; neighbours 4 In at 2.61–2.63 Å
As ×3 at 0.6667 0.3333 0.0820; neighbours 4 In at 2.60–2.63 Å
S ×3 at 0.3333 0.6667 0.0177; neighbours 1 In at 2.49 Å, 3 Cd at 2.61 Å
Volume 271.5 Å³ per formula unit, formation energy -4.16 eV per formula unit
Same arrangement of atoms: CdGa4As4S